## Relaxed crystal structure (calculated, ±0.05 eV per atom)

### LuB2C
Space group P4_2/mbc (No. 135), 32 atoms in the conventional cell
Cell: a = 6.710 Å, c = 7.151 Å
Lu ×8 at 0.3084 0.8084 0.7500; neighbours 4 C at 2.53 Å, 10 B at 2.56–2.72 Å, 7 Lu at 3.45–3.64 Å
B ×8 at 0.1539 0.0342 0.0000; neighbours 2 C at 1.61 Å, 1 B at 1.72 Å, 4 Lu at 2.56–2.58 Å
B ×8 at 0.0970 0.5927 0.0000; neighbours 1 C at 1.59 Å, 2 B at 1.72–1.80 Å, 6 Lu at 2.69–2.72 Å
C ×8 at 0.1776 0.0401 0.5000; neighbours 3 B at 1.59–1.62 Å, 4 Lu at 2.53 Å
Volume 40.2 Å³ per formula unit, formation energy -2.50 eV per formula unit

---

## Crystal structures of LuBO3 (±3 kJ/mol)

A) Cmcm, 58.0 Å³ per formula unit, relative energy 19.8 kJ/mol; a = 3.458 Å, b = 8.395 Å, c = 7.994 Å
   Lu (0.000, 0.500, 0.000): 8 O at 2.23–3.15 Å
   B (0.000, 0.219, 0.250): 3 O at 1.36–1.38 Å
   O (0.000, 0.381, 0.250): 1 B at 1.36 Å, 2 Lu at 2.23 Å
   O (0.000, 0.137, 0.100): 1 B at 1.38 Å, 3 Lu at 2.23–3.15 Å

B) Ama2, 56.0 Å³ per formula unit, relative energy 37.8 kJ/mol; a = 8.296 Å, b = 6.286 Å, c = 4.295 Å
   Lu (0.000, 0.500, 0.573): 8 O at 2.21–2.83 Å
   B (0.250, 0.638, 0.130): 3 O at 1.36–1.38 Å
   O (0.101, 0.671, 0.995): 1 B at 1.38 Å, 3 Lu at 2.26–2.83 Å
   O (0.250, 0.077, 0.935): 1 B at 1.36 Å, 2 Lu at 2.21 Å

C) R-3c, 55.9 Å³ per formula unit, relative energy 0.0 kJ/mol; a = 4.904 Å, c = 16.114 Å
   Lu (0.667, 0.333, 0.333): 6 O at 2.23 Å
   B (0.000, 0.000, 0.250): 3 O at 1.38 Å
   O (0.000, 0.281, 0.250): 1 B at 1.38 Å, 2 Lu at 2.23 Å

---

## Relaxed crystal structures (±5 kJ/mol per atom)

Lu4NiB13
Space group P4/mnc (No. 128), 36 atoms in the conventional cell
Cell: a = 7.193 Å, c = 6.735 Å
Lu ×8 at 0.6845 0.1788 0.5000; neighbours 15 B at 2.50–2.87 Å, 1 Ni at 2.66 Å, 7 Lu at 3.37–3.77 Å
Ni ×2 at 0.5000 0.5000 0.5000; neighbours 8 B at 2.14 Å, 4 Lu at 2.66 Å
B ×2 at 0.5000 0.5000 0.0000; neighbours 4 Lu at 2.61 Å
B ×8 at 0.9096 0.4096 0.2500; neighbours 3 B at 1.75–1.84 Å, 6 Lu at 2.65–2.87 Å
B ×16 at 0.5398 0.6717 0.2439; neighbours 3 B at 1.75–1.79 Å, 1 Ni at 2.14 Å, 4 Lu at 2.50–2.66 Å
Volume 174.2 Å³ per formula unit, formation energy -958 kJ/mol
Same arrangement of atoms: Lu4CoB13, Ho4NiB13, Tm4NiB13, Ho4CoB13

MnCoSb
Space group F-43m (No. 216), 12 atoms in the conventional cell
Cell: a = 6.034 Å
Mn ×4 at 0.5000 0.0000 0.0000; neighbours 4 Sb at 2.61 Å, 6 Co at 3.02 Å
Co ×4 at 0.0000 0.5000 0.5000; neighbours 4 Sb at 2.61 Å, 6 Mn at 3.02 Å
Sb ×4 at 0.7500 0.7500 0.2500; neighbours 4 Co at 2.61 Å, 4 Mn at 2.61 Å
Volume 54.9 Å³ per formula unit, formation energy 52 kJ/mol
Same arrangement of atoms: TiPdSi, SrMgSn, NaTaNi, TiRhSn

NdBr3O6
Space group P2/c (No. 13), 20 atoms in the conventional cell
Cell: a = 5.179 Å, b = 6.420 Å, c = 11.698 Å, β = 97.76 °
Nd ×2 at 0.0000 0.6098 0.2500; neighbours 6 O at 2.31–2.35 Å
Br ×4 at 0.7923 0.7997 0.5281; neighbours 2 O at 1.71 Å
Br ×2 at 0.5000 0.0350 0.2500; neighbours 2 O at 1.73 Å
O ×4 at 0.2958 0.8746 0.3154; neighbours 1 Br at 1.73 Å, 1 Nd at 2.35 Å
O ×4 at 0.7530 0.3458 0.1483; neighbours 1 Br at 1.72 Å, 1 Nd at 2.35 Å
O ×4 at 0.1907 0.6293 0.0828; neighbours 1 Br at 1.71 Å, 1 Nd at 2.31 Å
Volume 192.7 Å³ per formula unit, formation energy -688 kJ/mol

Ti19N25
Space group C2 (No. 5), 88 atoms in the conventional cell
Cell: a = 5.222 Å, b = 3.009 Å, c = 55.217 Å, β = 90.02 °
Ti ×4 at 0.0027 0.6177 0.8204; neighbours 6 N at 1.89–2.33 Å
Ti ×4 at 0.1587 0.0872 0.8679; neighbours 6 N at 1.96–2.19 Å
Ti ×4 at 0.3306 0.6029 0.9345; neighbours 6 N at 1.96–2.19 Å
Ti ×2 at 0.0000 0.6132 0.0000; neighbours 6 N at 1.97–2.19 Å
Ti ×4 at 0.3310 0.6203 0.2543; neighbours 6 N at 1.89–2.32 Å
Ti ×4 at 0.9988 0.6206 0.3021; neighbours 6 N at 2.07–2.13 Å
Ti ×4 at 0.1657 0.1206 0.3463; neighbours 6 N at 2.12 Å
Ti ×4 at 0.3327 0.6207 0.3902; neighbours 6 N at 2.12 Å
Ti ×4 at 0.9997 0.6208 0.4342; neighbours 6 N at 2.12 Å
Ti ×4 at 0.1666 0.1208 0.4780; neighbours 6 N at 2.12 Å
N ×4 at 0.1694 0.1173 0.8068; neighbours 3 Ti at 1.89 Å
N ×4 at 0.3341 0.6116 0.8480; neighbours 6 Ti at 2.02–2.33 Å
N ×4 at 0.0088 0.6406 0.8895; neighbours 1 N at 1.37 Å, 3 Ti at 1.96–2.19 Å
N ×4 at 0.9910 0.5495 0.9136; neighbours 1 N at 1.37 Å, 3 Ti at 1.96–2.19 Å
N ×4 at 0.1641 0.0543 0.9551; neighbours 1 N at 1.38 Å, 3 Ti at 1.97–2.18 Å
N ×4 at 0.1650 0.1629 0.9793; neighbours 1 N at 1.38 Å, 3 Ti at 1.97–2.19 Å
N ×4 at 0.9980 0.6203 0.2407; neighbours 3 Ti at 1.89 Å
N ×4 at 0.1653 0.1204 0.2819; neighbours 6 Ti at 2.07–2.32 Å
N ×4 at 0.3323 0.6206 0.3242; neighbours 6 Ti at 2.12 Å
N ×4 at 0.9992 0.6207 0.3684; neighbours 6 Ti at 2.12 Å
N ×4 at 0.1662 0.1207 0.4122; neighbours 6 Ti at 2.12 Å
N ×4 at 0.3332 0.6208 0.4561; neighbours 6 Ti at 2.12 Å
N ×2 at 0.0000 0.6208 0.5000; neighbours 6 Ti at 2.12 Å
Volume 433.8 Å³ per formula unit, formation energy -5571 kJ/mol

---

## Relaxed crystal structure (±0.03 eV per atom)

Lu2B2N2O13
Space group P-1 (No. 2), 76 atoms in the conventional cell
Cell: a = 7.656 Å, b = 9.729 Å, c = 14.380 Å, α = 90.78 °, β = 94.19 °, γ = 112.03 °
Lu ×2 at 0.9304 0.5481 0.1059; neighbours 7 O at 2.14–2.54 Å
Lu ×2 at 0.0602 0.9874 0.1230; neighbours 8 O at 2.21–2.56 Å
Lu ×2 at 0.0496 0.4842 0.3815; neighbours 8 O at 2.16–2.53 Å
Lu ×2 at 0.9153 0.0408 0.3890; neighbours 7 O at 2.14–2.57 Å
B ×2 at 0.0140 0.2476 0.0638; neighbours 3 O at 1.34–1.42 Å
B ×2 at 0.9847 0.2953 0.2330; neighbours 3 O at 1.35–1.39 Å
B ×2 at 0.0101 0.8028 0.2652; neighbours 3 O at 1.36–1.40 Å
B ×2 at 0.9814 0.7387 0.4342; neighbours 3 O at 1.34–1.42 Å
N ×2 at 0.5459 0.4646 0.1089; neighbours 3 O at 1.21–1.28 Å
N ×2 at 0.4449 0.0794 0.1390; neighbours 3 O at 1.21–1.28 Å
N ×2 at 0.4356 0.5755 0.4044; neighbours 3 O at 1.21–1.28 Å
N ×2 at 0.5334 0.9700 0.3698; neighbours 3 O at 1.21–1.28 Å
O ×2 at 0.0054 0.2105 0.1588; neighbours 2 B at 1.39–1.42 Å, 1 Lu at 2.42 Å
O ×2 at 0.9924 0.3703 0.0325; neighbours 1 B at 1.34 Å, 2 Lu at 2.19–2.23 Å
O ×2 at 0.0434 0.1435 0.0107; neighbours 1 B at 1.35 Å, 2 Lu at 2.21–2.26 Å
O ×2 at 0.9854 0.4354 0.2250; neighbours 1 B at 1.37 Å, 2 Lu at 2.14–2.27 Å
O ×2 at 0.9729 0.2452 0.3204; neighbours 1 B at 1.35 Å, 2 Lu at 2.14–2.32 Å
O ×2 at 0.9951 0.7070 0.3388; neighbours 2 B at 1.40–1.42 Å, 1 Lu at 2.44 Å
O ×2 at 0.0447 0.7640 0.1792; neighbours 1 B at 1.36 Å, 2 Lu at 2.17–2.29 Å
O ×2 at 0.9873 0.9344 0.2722; neighbours 1 B at 1.36 Å, 2 Lu at 2.17–2.27 Å
O ×2 at 0.9802 0.6252 0.4874; neighbours 1 B at 1.35 Å, 2 Lu at 2.16–2.26 Å
O ×2 at 0.9789 0.8684 0.4658; neighbours 1 B at 1.34 Å, 2 Lu at 2.20–2.23 Å
O ×2 at 0.3774 0.4297 0.1099; neighbours 1 N at 1.21 Å
O ×2 at 0.6187 0.3905 0.0618; neighbours 1 N at 1.28 Å, 1 Lu at 2.34 Å
O ×2 at 0.6654 0.5790 0.1545; neighbours 1 N at 1.28 Å, 1 Lu at 2.31 Å
O ×2 at 0.6136 0.1107 0.1519; neighbours 1 N at 1.21 Å
O ×2 at 0.3564 0.1342 0.1909; neighbours 1 N at 1.28 Å, 1 Lu at 2.31 Å
O ×2 at 0.3423 0.9891 0.0737; neighbours 1 N at 1.27 Å, 1 Lu at 2.32 Å
O ×2 at 0.3321 0.4637 0.3519; neighbours 1 N at 1.27 Å, 1 Lu at 2.31 Å
O ×2 at 0.6032 0.6064 0.4215; neighbours 1 N at 1.21 Å
O ×2 at 0.3481 0.6505 0.4386; neighbours 1 N at 1.28 Å, 1 Lu at 2.33 Å
O ×2 at 0.3666 0.9446 0.3561; neighbours 1 N at 1.21 Å
O ×2 at 0.6416 0.0676 0.4301; neighbours 1 N at 1.27 Å, 1 Lu at 2.32 Å
O ×2 at 0.6150 0.9009 0.3238; neighbours 1 N at 1.28 Å, 1 Lu at 2.31 Å
O ×2 at 0.2881 0.6606 0.1348; neighbours 1 Lu at 2.54 Å
O ×2 at 0.6985 0.8828 0.1059; neighbours 1 Lu at 2.56 Å
O ×2 at 0.6922 0.3680 0.3604; neighbours 1 Lu at 2.53 Å
O ×2 at 0.2783 0.1665 0.4015; neighbours 1 Lu at 2.57 Å
Volume 247.3 Å³ per formula unit, formation energy -30.84 eV per formula unit